## Crystal structure (computed, ±3 kJ/mol per atom)

### MnSiO3
Space group I4_1/a (No. 88), 160 atoms in the conventional cell, origin choice 2
Cell: a = 11.717 Å, c = 11.562 Å
Mn ×16 at 0.7419 0.6240 0.5091; neighbours 8 O at 2.14–2.68 Å
Mn ×8 at 0.5000 0.7500 0.8736; neighbours 8 O at 2.20–2.51 Å
Mn ×8 at 0.5000 0.0000 0.5000; neighbours 6 O at 2.12–2.16 Å
Si ×16 at 0.2360 0.1234 0.5094; neighbours 4 O at 1.61–1.68 Å
Si ×8 at 0.5000 0.5000 0.0000; neighbours 6 O at 1.75–1.81 Å
Si ×4 at 0.5000 0.7500 0.1250; neighbours 4 O at 1.64 Å
Si ×4 at 0.5000 0.7500 0.6250; neighbours 4 O at 1.63 Å
O ×16 at 0.5836 0.8155 0.7162; neighbours 1 Si at 1.63 Å, 3 Mn at 2.13–2.20 Å
O ×16 at 0.6404 0.5272 0.0569; neighbours 2 Si at 1.68–1.80 Å, 2 Mn at 2.31–2.38 Å
O ×16 at 0.3299 0.0399 0.4527; neighbours 1 Si at 1.61 Å, 3 Mn at 2.12–2.33 Å
O ×16 at 0.6869 0.7203 0.9226; neighbours 1 Si at 1.62 Å, 3 Mn at 2.16–2.29 Å
O ×16 at 0.5348 0.8532 0.0353; neighbours 2 Si at 1.64–1.81 Å, 2 Mn at 2.26–2.68 Å
O ×16 at 0.2916 0.2029 0.6130; neighbours 2 Si at 1.65–1.75 Å, 2 Mn at 2.50 Å
Volume 49.6 Å³ per formula unit, formation energy -1318 kJ/mol